# Crystal structure (calculated, ±0.05 eV/atom)

### YNiSn2
Space group Pnma (No. 62), 48 atoms in the conventional cell
Cell: a = 15.908 Å, b = 4.403 Å, c = 14.454 Å
Y ×4 at 0.8497 0.7500 0.4729
Y ×4 at 0.3734 0.7500 0.7690
Y ×4 at 0.1451 0.7500 0.8939
Ni ×4 at 0.5512 0.7500 0.1041
Ni ×4 at 0.8028 0.7500 0.2490
Ni ×4 at 0.2987 0.7500 0.5440
Sn ×4 at 0.1845 0.7500 0.6753
Sn ×4 at 0.4558 0.7500 0.5480
Sn ×4 at 0.0207 0.7500 0.5802
Sn ×4 at 0.7134 0.7500 0.1060
Sn ×4 at 0.9662 0.7500 0.2406
Sn ×4 at 0.6730 0.7500 0.3734
Volume 84.4 Å³ per formula unit, formation energy -0.690 eV/atom

# Crystal structures (±0.05 eV per atom)

YNi3Sn2
Space group P6/mmm (No. 191), 18 atoms in the conventional cell
Cell: a = 9.410 Å, c = 4.029 Å
Y ×1 at 0.0000 0.0000 0.0000; neighbours 6 Ni at 2.97 Å, 12 Sn at 3.65 Å, 2 Y at 4.03 Å
Y ×2 at 0.3333 0.6667 0.5000; neighbours 12 Ni at 3.18–3.38 Å, 6 Sn at 3.19 Å, 2 Y at 4.03 Å
Ni ×6 at 0.1824 0.3649 0.0000; neighbours 4 Sn at 2.55 Å, 4 Ni at 2.60–2.97 Å, 3 Y at 2.97–3.18 Å
Ni ×3 at 0.5000 0.0000 0.0000; neighbours 4 Ni at 2.60 Å, 4 Sn at 2.61 Å, 4 Y at 3.38 Å
Sn ×6 at 0.3233 0.0000 0.5000; neighbours 6 Ni at 2.55–2.61 Å, 3 Sn at 3.04–3.33 Å, 4 Y at 3.19–3.65 Å
Volume 103.0 Å³ per formula unit, formation energy -2.66 eV per formula unit

Y9Ni24Sn49
Space group C2/m (No. 12), 164 atoms in the conventional cell
Cell: a = 16.674 Å, b = 11.805 Å, c = 16.679 Å, β = 90.01 °
Y ×8 at 0.9999 0.2488 0.7499; neighbours 6 Ni at 3.22–3.26 Å, 12 Sn at 3.26–3.58 Å
Y ×4 at 0.2500 0.2500 0.0000; neighbours 6 Ni at 3.23 Å, 12 Sn at 3.27–3.59 Å
Y ×4 at 0.7500 0.2500 0.5000; neighbours 6 Ni at 3.23 Å, 12 Sn at 3.29–3.58 Å
Y ×2 at 0.0000 0.0000 0.0000; neighbours 12 Sn at 3.36–3.39 Å
Ni ×8 at 0.9191 0.1792 0.5804; neighbours 6 Sn at 2.50–2.65 Å, 2 Y at 3.23 Å
Ni ×8 at 0.9192 0.6797 0.0812; neighbours 6 Sn at 2.51–2.65 Å, 2 Y at 3.24 Å
Ni ×8 at 0.8398 0.1617 0.8398; neighbours 6 Sn at 2.50–2.66 Å, 2 Y at 3.23 Å
Ni ×8 at 0.8398 0.6614 0.3398; neighbours 6 Sn at 2.50–2.64 Å, 2 Y at 3.24 Å
Ni ×4 at 0.7410 0.5000 0.9214; neighbours 6 Sn at 2.50–2.66 Å, 2 Y at 3.23 Å
Ni ×4 at 0.2408 0.5000 0.4196; neighbours 6 Sn at 2.50–2.64 Å, 2 Y at 3.25 Å
Ni ×4 at 0.9199 0.5000 0.7410; neighbours 6 Sn at 2.50–2.64 Å, 2 Y at 3.26 Å
Ni ×4 at 0.4211 0.5000 0.2408; neighbours 6 Sn at 2.50–2.65 Å, 2 Y at 3.22 Å
Sn ×8 at 0.8766 0.3725 0.6237; neighbours 3 Ni at 2.50–2.57 Å, 5 Sn at 3.01–3.34 Å, 2 Y at 3.28 Å
Sn ×8 at 0.8723 0.8704 0.1274; neighbours 3 Ni at 2.51–2.56 Å, 4 Sn at 3.06–3.26 Å, 3 Y at 3.27–3.38 Å
Sn ×8 at 0.9353 0.2538 0.9355; neighbours 3 Ni at 2.50–2.57 Å, 4 Sn at 3.05–3.28 Å, 3 Y at 3.27–3.36 Å
Sn ×8 at 0.9364 0.7485 0.4362; neighbours 3 Ni at 2.50–2.57 Å, 5 Sn at 3.01–3.33 Å, 2 Y at 3.28 Å
Sn ×4 at 0.1866 0.5000 0.5595; neighbours 3 Ni at 2.50–2.58 Å, 5 Sn at 3.00–3.34 Å, 2 Y at 3.29 Å
Sn ×4 at 0.6928 0.5000 0.0632; neighbours 3 Ni at 2.50–2.56 Å, 4 Sn at 3.06–3.26 Å, 3 Y at 3.28–3.38 Å
Sn ×4 at 0.0596 0.5000 0.6870; neighbours 3 Ni at 2.50–2.58 Å, 5 Sn at 3.00–3.34 Å, 2 Y at 3.30 Å
Sn ×4 at 0.5634 0.5000 0.1931; neighbours 3 Ni at 2.50–2.56 Å, 4 Sn at 3.06–3.25 Å, 3 Y at 3.26–3.39 Å
Sn ×8 at 0.1848 0.3725 0.8144; neighbours 3 Ni at 2.53–2.65 Å, 5 Sn at 3.01–3.34 Å, 2 Y at 3.58 Å
Sn ×8 at 0.6851 0.3734 0.3158; neighbours 3 Ni at 2.53–2.66 Å, 5 Sn at 2.99–3.34 Å, 2 Y at 3.57 Å
Sn ×8 at 0.6862 0.6302 0.6863; neighbours 3 Ni at 2.54–2.65 Å, 5 Sn at 3.00–3.34 Å, 2 Y at 3.57 Å
Sn ×8 at 0.1866 0.6302 0.1866; neighbours 3 Ni at 2.54–2.66 Å, 5 Sn at 3.00–3.34 Å, 2 Y at 3.58 Å
Sn ×4 at 0.6294 0.5000 0.5014; neighbours 3 Ni at 2.53–2.64 Å, 5 Sn at 2.99–3.33 Å, 2 Y at 3.57 Å
Sn ×4 at 0.1279 0.5000 0.0017; neighbours 3 Ni at 2.53–2.65 Å, 5 Sn at 3.00–3.26 Å, 2 Y at 3.59 Å
Sn ×4 at 0.5018 0.5000 0.6276; neighbours 3 Ni at 2.54–2.65 Å, 5 Sn at 2.99–3.32 Å, 2 Y at 3.58 Å
Sn ×4 at 0.0013 0.5000 0.1294; neighbours 3 Ni at 2.53–2.65 Å, 5 Sn at 3.00–3.28 Å, 2 Y at 3.58 Å
Sn ×2 at 0.0000 0.5000 0.5000; neighbours 12 Sn at 3.27–3.30 Å
Volume 1641.5 Å³ per formula unit, formation energy -32.44 eV per formula unit

YNi3Sn2
Space group P-62m (No. 189), 18 atoms in the conventional cell
Cell: a = 9.215 Å, c = 4.196 Å
Y ×2 at 0.3333 0.6667 0.5000; neighbours 9 Ni at 3.12–3.28 Å, 9 Sn at 3.40–3.48 Å, 2 Y at 4.20 Å
Y ×1 at 0.0000 0.0000 0.0000; neighbours 12 Ni at 3.02–3.41 Å, 6 Sn at 3.16 Å, 2 Y at 4.20 Å
Ni ×6 at 0.1672 0.3778 0.0000; neighbours 4 Sn at 2.47–2.56 Å, 3 Ni at 2.67–2.69 Å, 3 Y at 3.02–3.12 Å
Ni ×3 at 0.7077 0.0000 0.5000; neighbours 4 Sn at 2.55–2.65 Å, 4 Ni at 2.69 Å, 4 Y at 3.28–3.41 Å
Sn ×3 at 0.2570 0.0000 0.5000; neighbours 6 Ni at 2.51–2.55 Å, 4 Y at 3.16–3.48 Å, 2 Sn at 3.29 Å
Sn ×3 at 0.5315 0.0000 0.0000; neighbours 6 Ni at 2.47–2.65 Å, 2 Sn at 3.29 Å, 4 Y at 3.40 Å
Volume 102.8 Å³ per formula unit, formation energy -3.31 eV per formula unit

YbNi2Sn
Space group Fm-3m (No. 225), 16 atoms in the conventional cell
Cell: a = 6.363 Å
Yb ×4 at 0.5000 0.0000 0.0000; neighbours 8 Ni at 2.76 Å, 6 Sn at 3.18 Å, 12 Yb at 4.50 Å
Ni ×8 at 0.2500 0.7500 0.7500; neighbours 4 Sn at 2.76 Å, 4 Yb at 2.76 Å
Sn ×4 at 0.5000 0.0000 0.5000; neighbours 8 Ni at 2.76 Å, 6 Yb at 3.18 Å
Volume 64.4 Å³ per formula unit, formation energy -1.71 eV per formula unit

ZrNi4Sn
Space group F-43m (No. 216), 24 atoms in the conventional cell
Cell: a = 6.884 Å
Zr ×4 at 0.2500 0.7500 0.7500; neighbours 12 Ni at 2.85 Å, 4 Sn at 2.98 Å
Ni ×16 at 0.3752 0.3752 0.8752; neighbours 6 Ni at 2.43 Å, 3 Zr at 2.85 Å, 3 Sn at 2.85 Å
Sn ×4 at 0.5000 0.5000 0.5000; neighbours 12 Ni at 2.85 Å, 4 Zr at 2.98 Å
Volume 81.6 Å³ per formula unit, formation energy -2.58 eV per formula unit

Zr2Ni2Sn
Space group P4_2/mnm (No. 136), 20 atoms in the conventional cell
Cell: a = 7.036 Å, c = 6.814 Å
Zr ×4 at 0.6833 0.6833 0.0000; neighbours 6 Ni at 2.65–2.72 Å, 4 Sn at 3.09 Å, 7 Zr at 3.42–3.88 Å
Zr ×4 at 0.1555 0.8445 0.0000; neighbours 6 Ni at 2.62–2.78 Å, 7 Zr at 3.09–3.88 Å, 4 Sn at 3.16 Å
Ni ×8 at 0.8741 0.8741 0.2848; neighbours 2 Ni at 2.51–2.93 Å, 6 Zr at 2.62–2.78 Å, 2 Sn at 2.79 Å
Sn ×4 at 0.0000 0.5000 0.2500; neighbours 4 Ni at 2.79 Å, 8 Zr at 3.09–3.16 Å, 2 Sn at 3.41 Å
Volume 84.3 Å³ per formula unit, formation energy -3.27 eV per formula unit